## Crystal structures (computed, from a machine-learned potential, ±0.07 eV per atom)

### Ho2Fe3Si5
Space group P4/mnc (No. 128), 40 atoms in the conventional cell
Cell: a = 10.334 Å, c = 5.428 Å
Ho ×8 at 0.0699 0.2365 0.5000
Fe ×8 at 0.3769 0.3557 0.5000
Fe ×4 at 0.0000 0.5000 0.2500
Si ×8 at 0.1771 0.6771 0.2500
Si ×4 at 0.0000 0.0000 0.2377
Si ×8 at 0.1804 0.4771 0.5000
Volume 144.9 Å³ per formula unit, formation energy -6.50 eV per formula unit
Same arrangement of atoms: Dy2Fe3Si5, Sm2Ru3Si5, Y2Fe3Si5, Er2Mn3Si5

---

### Ba6V4S11O5
Space group Pnma (No. 62), 104 atoms in the conventional cell
Cell: a = 23.087 Å, b = 13.777 Å, c = 7.521 Å
Ba ×4 at 0.3474 0.7500 0.7921
Ba ×8 at 0.4262 0.4842 0.2939
Ba ×8 at 0.2244 0.9213 0.4249
Ba ×4 at 0.5422 0.7500 0.1864
V ×4 at 0.8380 0.7500 0.1963
V ×8 at 0.9198 0.4945 0.7037
V ×4 at 0.8350 0.2500 0.0791
S ×4 at 0.6722 0.7500 0.2949
S ×8 at 0.1544 0.0392 0.1380
S ×8 at 0.0380 0.3816 0.4148
S ×4 at 0.0764 0.2500 0.9146
S ×8 at 0.7930 0.1223 0.1781
S ×4 at 0.0748 0.7500 0.8550
S ×8 at 0.6768 0.1210 0.8558
O ×8 at 0.1035 0.9169 0.4549
O ×8 at 0.0330 0.9364 0.1610
O ×4 at 0.7103 0.2500 0.5286
Volume 598.1 Å³ per formula unit, formation energy -55.41 eV per formula unit

---

### W3O8
Space group Cmm2 (No. 35), 22 atoms in the conventional cell
Cell: a = 6.363 Å, b = 10.357 Å, c = 3.788 Å
W ×4 at 0.5000 0.8154 0.0103
W ×2 at 0.0000 0.0000 0.9511
O ×8 at 0.1858 0.8498 0.0052
O ×2 at 0.5000 0.0000 0.0086
O ×2 at 0.0000 0.0000 0.4834
O ×4 at 0.5000 0.1894 0.5076
Volume 124.8 Å³ per formula unit, formation energy -23.48 eV per formula unit

---

### PuCd11
Space group Pm-3m (No. 221), 36 atoms in the conventional cell
Cell: a = 9.235 Å
Pu ×3 at 0.5000 0.0000 0.0000
Cd ×1 at 0.5000 0.5000 0.5000
Cd ×8 at 0.1570 0.1570 0.8430
Cd ×12 at 0.0000 0.3447 0.6553
Cd ×12 at 0.5000 0.2654 0.7346
Volume 262.6 Å³ per formula unit, formation energy -1.21 eV per formula unit
Same arrangement of atoms: CeCd11, LaCd11, NdCd11, SmCd11